Reaction energies between solids at 0 K (calculated)

BaF2 + 2 YF3 -> BaY2F8   -7 ± 1.8 kcal/mol
2 ReSe2 + Cs2Se -> Cs2Re2Se5   -17 ± 6 kcal/mol
7 ZrO2 + CeO2 -> CeZr7O16   18 ± 9 kcal/mol
Rb2O + 2 NiO -> Rb2Ni2O3   -3 ± 3 kcal/mol
3 WO3 + Ho2O3 -> Ho2W3O12   -39 ± 7 kcal/mol
4 MnS + CdS -> CdMn4S5   4 ± 5 kcal/mol

---

4 Bi2Se3 + Cs2Se = Cs2Bi8Se13
Formation energies (eV): Bi2Se3 -1.5285; Cs2Se -3.8755; Cs2Bi8Se13 -11.6161.
ΔE = 1×(-11.6161) − 4×(-1.5285) − 1×(-3.8755) ≈ -1.63 ± 0.7 eV

MgS + Pm2S3 = MgPm2S4
Formation energies (eV): MgS -3.491; Pm2S3 -11.802; MgPm2S4 -15.355.
ΔE = 1×(-15.355) − 1×(-3.491) − 1×(-11.802) ≈ -0.06 ± 0.16 eV

La2S3 + CuS = CuLa2S4
Formation energies (eV): La2S3 -12.4519; CuS -0.5623; CuLa2S4 -13.2490.
ΔE = 1×(-13.2490) − 1×(-12.4519) − 1×(-0.5623) ≈ -0.23 ± 0.16 eV

3 Na2S + Ga2S3 = 2 Na3GaS3
Formation energies (eV): Na2S -3.85; Ga2S3 -4.34; Na3GaS3 -8.74.
ΔE = 2×(-8.74) − 3×(-3.85) − 1×(-4.34) = -1.59 ± 0.3 eV

---

4 Li2O + TeO2 ⟶ Li8TeO6   7 ± 10 kcal/mol
MnBr2 + KBr ⟶ KMnBr3   -2 ± 0.8 kcal/mol
PbF4 + NiF2 ⟶ NiPbF6   -7 ± 1.3 kcal/mol
B2O3 + 3 NiO ⟶ Ni3B2O6   -13 ± 4 kcal/mol
AsF5 + IF7 ⟶ AsIF12   -18 ± 2 kcal/mol
La2O3 + MoO2 ⟶ La2MoO5   -4 ± 3 kcal/mol